Crystal structure (calculated, ±0.03 eV per atom)

### Rb4Zr3Te16
Space group C2/c (No. 15), 92 atoms in the conventional cell
Cell: a = 11.917 Å, b = 18.473 Å, c = 15.002 Å, β = 102.93 °
Rb ×8 at 0.8996 0.6498 0.0695; neighbours 12 Te at 3.68–4.32 Å, 2 Rb at 5.24–5.41 Å
Rb ×8 at 0.8968 0.1369 0.1282; neighbours 10 Te at 3.58–4.28 Å, 1 Rb at 3.92 Å, 1 Zr at 4.91 Å
Zr ×8 at 0.1807 0.3907 0.2713; neighbours 8 Te at 2.89–3.06 Å, 2 Zr at 3.89–4.21 Å
Zr ×4 at 0.0000 0.8932 0.2500; neighbours 8 Te at 2.92–2.98 Å, 2 Zr at 3.89 Å, 2 Rb at 4.91 Å
Te ×8 at 0.2973 0.4538 0.1260; neighbours 2 Te at 2.91–3.00 Å, 2 Zr at 2.92–3.06 Å, 2 Rb at 3.58–3.83 Å
Te ×8 at 0.9421 0.8522 0.0551; neighbours 2 Te at 2.91–3.02 Å, 1 Zr at 2.95 Å, 3 Rb at 3.70–4.08 Å
Te ×8 at 0.6177 0.4690 0.1227; neighbours 2 Zr at 2.95–2.96 Å, 2 Te at 3.02 Å, 2 Rb at 4.08–4.21 Å
Te ×8 at 0.8050 0.5506 0.2523; neighbours 1 Zr at 2.98 Å, 2 Te at 3.00 Å, 3 Rb at 3.67–4.32 Å
Te ×8 at 0.8526 0.7716 0.2876; neighbours 1 Te at 2.76 Å, 2 Zr at 2.98 Å, 3 Rb at 3.94–4.28 Å
Te ×8 at 0.1452 0.2605 0.1617; neighbours 1 Te at 2.76 Å, 1 Zr at 2.89 Å, 4 Rb at 3.68–4.14 Å
Te ×8 at 0.9837 0.4406 0.1217; neighbours 1 Te at 2.76 Å, 2 Zr at 2.94–3.01 Å, 2 Rb at 3.84–4.03 Å
Te ×8 at 0.8470 0.3225 0.0577; neighbours 1 Te at 2.76 Å, 1 Zr at 2.94 Å, 3 Rb at 3.60–3.95 Å
Volume 804.7 Å³ per formula unit, formation energy -18.74 eV per formula unit